Relaxed crystal structure (computed, machine-learned potential, ±0.7 kcal/mol per atom)

### KMn16O32
Space group P2/m (No. 10), 49 atoms in the conventional cell
Cell: a = 9.709 Å, b = 5.707 Å, c = 9.756 Å, β = 90.15 °
K ×1 at 0.0000 0.0000 0.5000
Mn ×2 at 0.6672 0.5000 0.6503
Mn ×2 at 0.6653 0.0000 0.6520
Mn ×2 at 0.8489 0.5000 0.1666
Mn ×2 at 0.8472 0.0000 0.1647
Mn ×4 at 0.1684 0.7498 0.1514
Mn ×4 at 0.3476 0.7498 0.6677
O ×4 at 0.4583 0.7495 0.3393
O ×4 at 0.1639 0.7494 0.9582
O ×2 at 0.9574 0.0000 0.8348
O ×2 at 0.9569 0.5000 0.8367
O ×2 at 0.6686 0.0000 0.4576
O ×2 at 0.6666 0.5000 0.4569
O ×2 at 0.2978 0.5000 0.1572
O ×2 at 0.2982 0.0000 0.1561
O ×2 at 0.3450 0.0000 0.7968
O ×2 at 0.3440 0.5000 0.7964
O ×4 at 0.7978 0.7516 0.6550
O ×4 at 0.8464 0.7516 0.2965
Volume 540.5 Å³ per formula unit, formation energy -2108 kcal/mol